Relaxed crystal structure (calculated, from a machine-learned potential, ±0.03 eV per atom)

MgW4O8
Space group P1 (No. 1), 13 atoms in the conventional cell
Cell: a = 5.706 Å, b = 5.714 Å, c = 6.181 Å, α = 63.71 °, β = 63.57 °, γ = 60.20 °
Mg ×1 at 0.5233 0.5033 0.5105; neighbours 6 O at 2.11–2.19 Å
W ×1 at 0.4996 0.5267 0.0125; neighbours 6 O at 2.06–2.10 Å, 3 W at 2.50–2.72 Å
W ×1 at 0.9761 0.4827 0.9807; neighbours 6 O at 2.01–2.14 Å, 4 W at 2.53–2.89 Å
W ×1 at 0.4822 0.9816 0.9938; neighbours 6 O at 2.03–2.10 Å, 4 W at 2.50–2.89 Å
W ×1 at 0.0256 0.0010 0.0129; neighbours 6 O at 2.10–2.14 Å, 3 W at 2.50–2.72 Å
O ×1 at 0.2644 0.2555 0.7346; neighbours 3 W at 2.03–2.14 Å, 1 Mg at 2.15 Å
O ×1 at 0.7391 0.2508 0.2616; neighbours 3 W at 2.06–2.11 Å, 1 Mg at 2.12 Å
O ×1 at 0.7669 0.7549 0.2057; neighbours 3 W at 2.08–2.14 Å, 1 Mg at 2.19 Å
O ×1 at 0.2518 0.7437 0.2789; neighbours 3 W at 2.06–2.10 Å, 1 Mg at 2.11 Å
O ×1 at 0.7482 0.7614 0.7368; neighbours 3 W at 2.01–2.10 Å
O ×1 at 0.2615 0.2786 0.1850; neighbours 3 W at 2.05–2.07 Å
O ×1 at 0.7244 0.2342 0.8038; neighbours 3 W at 2.10–2.14 Å, 1 Mg at 2.14 Å
O ×1 at 0.2369 0.7255 0.7833; neighbours 3 W at 2.08–2.14 Å, 1 Mg at 2.12 Å
Volume 150.1 Å³ per formula unit, formation energy -25.69 eV per formula unit